# Crystal structures (computed, ±0.07 eV/atom)

### Th2CuSi3
Space group P-6m2 (No. 187), 6 atoms in the conventional cell
Cell: a = 4.113 Å, c = 8.119 Å
Th ×2 at 0.0000 0.0000 0.2541; neighbours 9 Si at 3.10–3.15 Å, 3 Cu at 3.15 Å, 8 Th at 3.99–4.13 Å
Cu ×1 at 0.3333 0.6667 0.0000; neighbours 3 Si at 2.37 Å, 6 Th at 3.15 Å
Si ×1 at 0.3333 0.6667 0.5000; neighbours 3 Si at 2.37 Å, 6 Th at 3.10 Å
Si ×1 at 0.6667 0.3333 0.0000; neighbours 3 Cu at 2.37 Å, 6 Th at 3.15 Å
Si ×1 at 0.6667 0.3333 0.5000; neighbours 3 Si at 2.37 Å, 6 Th at 3.10 Å
Volume 119.0 Å³ per formula unit, formation energy -0.737 eV/atom
Same arrangement of atoms: Ce2NiGe3, Ce2FeSi3

### TmCuSi
Space group P6_3/mmc (No. 194), 6 atoms in the conventional cell
Cell: a = 4.114 Å, c = 7.238 Å
Tm ×2 at 0.0000 0.0000 0.5000; neighbours 6 Cu at 2.99 Å, 6 Si at 2.99 Å, 8 Tm at 3.62–4.11 Å
Cu ×2 at 0.3333 0.6667 0.2500; neighbours 3 Si at 2.38 Å, 6 Tm at 2.99 Å
Si ×2 at 0.6667 0.3333 0.2500; neighbours 3 Cu at 2.38 Å, 6 Tm at 2.99 Å
Volume 53.1 Å³ per formula unit, formation energy -0.698 eV/atom
Same arrangement of atoms: CeNiGe, GdPdP, SmCuPb, PrCuPb

### Tm3Cu11Si4
Space group P6_3/mmc (No. 194), 36 atoms in the conventional cell
Cell: a = 8.330 Å, c = 8.510 Å
Tm ×6 at 0.1987 0.3974 0.2500; neighbours 5 Si at 2.87–3.07 Å, 10 Cu at 2.92–2.98 Å, 2 Tm at 3.36 Å
Cu ×12 at 0.1497 0.2993 0.5903; neighbours 3 Si at 2.55–2.65 Å, 6 Cu at 2.65–2.74 Å, 3 Tm at 2.92–2.98 Å
Cu ×6 at 0.5658 0.1315 0.2500; neighbours 2 Si at 2.33 Å, 8 Cu at 2.52–2.67 Å, 2 Tm at 2.92 Å
Cu ×4 at 0.3333 0.6667 0.9930; neighbours 3 Si at 2.41 Å, 6 Cu at 2.53–2.74 Å, 3 Tm at 2.93 Å
Si ×6 at 0.5000 0.0000 0.0000; neighbours 8 Cu at 2.33–2.65 Å, 4 Tm at 3.07 Å
Si ×2 at 0.0000 0.0000 0.2500; neighbours 6 Cu at 2.55 Å, 3 Tm at 2.87 Å
Volume 255.7 Å³ per formula unit, formation energy -0.338 eV/atom
Same arrangement of atoms: Yb3Cu11Si4, Ca3Mg4Zn11, Lu3Cu11Si4, Tm3Ni11Ge4

### TmCuSi
Space group P-6m2 (No. 187), 3 atoms in the conventional cell
Cell: a = 4.108 Å, c = 3.602 Å
Tm ×1 at 0.3333 0.6667 0.0000; neighbours 6 Cu at 2.98 Å, 6 Si at 2.98 Å, 8 Tm at 3.60–4.11 Å
Cu ×1 at 0.0000 0.0000 0.5000; neighbours 3 Si at 2.37 Å, 6 Tm at 2.98 Å
Si ×1 at 0.6667 0.3333 0.5000; neighbours 3 Cu at 2.37 Å, 6 Tm at 2.98 Å
Volume 52.6 Å³ per formula unit, formation energy -0.655 eV/atom
Same arrangement of atoms: CeAgSi, NdAlSn, TbPtP, DyPtP

### UCuSi
Space group P-6m2 (No. 187), 3 atoms in the conventional cell
Cell: a = 4.037 Å, c = 3.903 Å
U ×1 at 0.0000 0.0000 0.0000; neighbours 6 Si at 3.04 Å, 6 Cu at 3.04 Å, 8 U at 3.90–4.04 Å
Cu ×1 at 0.3333 0.6667 0.5000; neighbours 3 Si at 2.33 Å, 6 U at 3.04 Å
Si ×1 at 0.6667 0.3333 0.5000; neighbours 3 Cu at 2.33 Å, 6 U at 3.04 Å
Volume 55.1 Å³ per formula unit, formation energy -0.343 eV/atom
Same arrangement of atoms: TbNiAs, GdCuSi, SmPtP, HoNiAs

### U2CuSi3
Space group Pmm2 (No. 25), 6 atoms in the conventional cell
Cell: a = 3.958 Å, b = 4.019 Å, c = 6.874 Å
U ×1 at 0.0000 0.5000 0.9920; neighbours 10 Si at 3.02–3.09 Å, 2 Cu at 3.05 Å, 8 U at 3.88–4.08 Å
U ×1 at 0.0000 0.0000 0.5089; neighbours 8 Si at 2.99–3.03 Å, 4 Cu at 3.08 Å, 8 U at 3.88–4.08 Å
Cu ×1 at 0.5000 0.5000 0.3293; neighbours 3 Si at 2.27 Å, 6 U at 3.05–3.08 Å
Si ×1 at 0.5000 0.0000 0.8358; neighbours 3 Si at 2.33–2.35 Å, 6 U at 2.99–3.02 Å
Si ×1 at 0.5000 0.0000 0.1741; neighbours 2 Cu at 2.28 Å, 1 Si at 2.33 Å, 6 U at 3.03–3.09 Å
Si ×1 at 0.5000 0.5000 0.6598; neighbours 1 Cu at 2.27 Å, 2 Si at 2.35 Å, 6 U at 3.01–3.02 Å
Volume 109.3 Å³ per formula unit, formation energy -0.461 eV/atom

### UCuSi
Space group P6_3/mmc (No. 194), 6 atoms in the conventional cell
Cell: a = 4.073 Å, c = 7.660 Å
U ×2 at 0.0000 0.0000 0.5000; neighbours 6 Si at 3.03 Å, 6 Cu at 3.03 Å, 8 U at 3.83–4.07 Å
Cu ×2 at 0.6667 0.3333 0.7500; neighbours 3 Si at 2.35 Å, 6 U at 3.03 Å
Si ×2 at 0.6667 0.3333 0.2500; neighbours 3 Cu at 2.35 Å, 6 U at 3.03 Å
Volume 55.0 Å³ per formula unit, formation energy -0.357 eV/atom
Same arrangement of atoms: PrCuSi, SmCuSi, NdCuSi, CeNiGe

### UCu2Si2
Space group I4/mmm (No. 139), 10 atoms in the conventional cell
Cell: a = 3.949 Å, c = 9.983 Å
U ×2 at 0.5000 0.5000 0.5000; neighbours 10 Si at 3.03–3.82 Å, 8 Cu at 3.18 Å, 4 U at 3.95 Å
Cu ×4 at 0.5000 0.0000 0.7500; neighbours 4 Si at 2.38 Å, 4 Cu at 2.79 Å, 4 U at 3.18 Å
Si ×4 at 0.0000 0.0000 0.6173; neighbours 1 Si at 2.34 Å, 4 Cu at 2.38 Å, 5 U at 3.03–3.82 Å
Volume 77.8 Å³ per formula unit, formation energy -0.435 eV/atom
Same arrangement of atoms: YFe2Si2, UNi2Si2, PrNi2Si2, PrCu2Si2

* * *

# Crystal structure (±1.2 kcal/mol per atom)

YCu2Si2
Space group I4/mmm (No. 139), 10 atoms in the conventional cell
Cell: a = 3.951 Å, c = 9.937 Å
Y ×2 at 0.0000 0.0000 0.0000; neighbours 8 Si at 3.03 Å, 8 Cu at 3.17 Å, 4 Y at 3.95 Å
Cu ×4 at 0.5000 0.0000 0.2500; neighbours 4 Si at 2.37 Å, 4 Cu at 2.79 Å, 4 Y at 3.17 Å
Si ×4 at 0.5000 0.5000 0.1175; neighbours 1 Si at 2.34 Å, 4 Cu at 2.37 Å, 4 Y at 3.03 Å
Volume 77.5 Å³ per formula unit, formation energy -70 kcal/mol
Same arrangement of atoms: CaCu2Ge2, ZrNi2P2, NdZn2Ga2, HoPd2Si2